# Relaxed crystal structures (computed, from a machine-learned potential, ±1.2 kcal/mol per atom)

CH4N8O4
Space group Pc (No. 7), 34 atoms in the conventional cell
Cell: a = 4.571 Å, b = 9.355 Å, c = 8.948 Å, β = 119.40 °
H ×2 at 0.4430 0.2022 0.3053; neighbours 1 N at 1.03 Å
H ×2 at 0.5055 0.6320 0.4309; neighbours 1 N at 1.01 Å
H ×2 at 0.0987 0.8642 0.2918; neighbours 1 N at 1.02 Å
H ×2 at 0.6561 0.6090 0.6513; neighbours 1 N at 1.02 Å
C ×2 at 0.3486 0.7774 0.5450; neighbours 3 N at 1.31–1.34 Å
N ×2 at 0.1256 0.0543 0.1303; neighbours 2 N at 1.27–1.35 Å
N ×2 at 0.3294 0.1702 0.1793; neighbours 1 H at 1.03 Å, 1 C at 1.34 Å, 1 N at 1.35 Å
N ×2 at 0.5181 0.6652 0.5415; neighbours 2 H at 1.01 Å, 1 C at 1.31 Å
N ×2 at 0.0199 0.9674 0.4720; neighbours 2 N at 1.27–1.35 Å
N ×2 at 0.1772 0.3250 0.4530; neighbours 2 N at 1.35–1.37 Å
N ×2 at 0.1549 0.8661 0.4166; neighbours 1 H at 1.02 Å, 1 C at 1.34 Å, 1 N at 1.35 Å
N ×2 at 0.4213 0.7514 0.0818; neighbours 2 O at 1.22–1.25 Å, 1 N at 1.35 Å
N ×2 at 0.9952 0.5872 0.0001; neighbours 2 O at 1.22–1.24 Å, 1 N at 1.37 Å
O ×2 at 0.6091 0.8131 0.0371; neighbours 1 N at 1.25 Å
O ×2 at 0.4559 0.7678 0.2254; neighbours 1 N at 1.22 Å
O ×2 at 0.0728 0.5533 0.1467; neighbours 1 N at 1.22 Å
O ×2 at 0.7435 0.5385 0.8728; neighbours 1 N at 1.24 Å
Volume 166.7 Å³ per formula unit, formation energy 26 kcal/mol

---

C2H9N3O3
Space group Pna2_1 (No. 33), 68 atoms in the conventional cell
Cell: a = 13.812 Å, b = 5.547 Å, c = 7.447 Å
H ×4 at 0.5457 0.4166 0.8280; neighbours 1 C at 1.08 Å
H ×4 at 0.6455 0.6504 0.2184; neighbours 1 N at 1.02 Å
H ×4 at 0.9425 0.1879 0.2014; neighbours 1 C at 1.09 Å
H ×4 at 0.7578 0.3541 0.4193; neighbours 1 C at 1.09 Å
H ×4 at 0.1624 0.9894 0.7530; neighbours 1 C at 1.09 Å
H ×4 at 0.6431 0.0221 0.8253; neighbours 1 C at 1.09 Å
H ×4 at 0.2062 0.0031 0.0660; neighbours 1 N at 1.02 Å
H ×4 at 0.1659 0.4690 0.0608; neighbours 1 C at 1.09 Å
H ×4 at 0.9630 0.2669 0.5065; neighbours 1 N at 1.03 Å
C ×4 at 0.5918 0.5702 0.7990; neighbours 3 H at 1.08 Å, 1 N at 1.48 Å
C ×4 at 0.1690 0.5794 0.9405; neighbours 3 H at 1.09 Å, 1 N at 1.49 Å
N ×4 at 0.8617 0.0469 0.6058; neighbours 2 H at 1.02 Å, 1 N at 1.44 Å
N ×4 at 0.8928 0.5044 0.9197; neighbours 3 O at 1.25 Å
N ×4 at 0.6049 0.7085 0.9673; neighbours 1 H at 1.03 Å, 1 N at 1.44 Å, 2 C at 1.48 Å
O ×4 at 0.9021 0.6784 0.0254; neighbours 1 N at 1.25 Å
O ×4 at 0.8154 0.3853 0.9179; neighbours 1 N at 1.26 Å
O ×4 at 0.5399 0.9483 0.3162; neighbours 1 N at 1.25 Å
Volume 142.6 Å³ per formula unit, formation energy -94 kcal/mol

---

C6H6NO
Space group P1 (No. 1), 28 atoms in the conventional cell
Cell: a = 4.516 Å, b = 5.896 Å, c = 10.644 Å, α = 76.72 °, β = 78.34 °, γ = 84.78 °
H ×1 at 0.8060 0.1742 0.1523; neighbours 1 O at 0.98 Å
H ×1 at 0.9773 0.8133 0.4659; neighbours 1 C at 1.09 Å
H ×1 at 0.5942 0.7642 0.5371; neighbours 1 C at 1.09 Å
H ×1 at 0.1771 0.2437 0.7111; neighbours 1 C at 1.08 Å
H ×1 at 0.5300 0.1831 0.5329; neighbours 1 C at 1.09 Å
H ×1 at 0.2285 0.1874 0.4509; neighbours 1 C at 1.10 Å
H ×1 at 0.4828 0.7554 0.8568; neighbours 1 C at 1.09 Å
H ×1 at 0.8803 0.7824 0.8113; neighbours 1 C at 1.10 Å
H ×1 at 0.6454 0.8912 0.6940; neighbours 1 C at 1.09 Å
H ×1 at 0.5441 0.3618 0.9353; neighbours 1 C at 1.09 Å
H ×1 at 0.7146 0.1698 0.8333; neighbours 1 C at 1.09 Å
H ×1 at 0.9439 0.3396 0.8903; neighbours 1 C at 1.10 Å
C ×1 at 0.4721 0.4949 0.3951; neighbours 3 C at 1.35–1.51 Å
C ×1 at 0.7784 0.5643 0.3957; neighbours 3 C at 1.35–1.51 Å
C ×1 at 0.8114 0.6788 0.5051; neighbours 2 H at 1.09 Å, 2 C at 1.51 Å
C ×1 at 0.8974 0.5078 0.6244; neighbours 2 C at 1.35–1.52 Å, 1 N at 1.40 Å
C ×1 at 0.1303 0.3479 0.6189; neighbours 1 H at 1.08 Å, 2 C at 1.35–1.51 Å
C ×1 at 0.3403 0.2913 0.4993; neighbours 2 H at 1.09 Å, 2 C at 1.51 Å
C ×1 at 0.0131 0.5338 0.2999; neighbours 3 C at 1.35–1.49 Å
C ×1 at 0.3179 0.6052 0.3006; neighbours 3 C at 1.35–1.48 Å
C ×1 at 0.4481 0.7904 0.1974; neighbours 1 N at 1.16 Å, 1 C at 1.43 Å
C ×1 at 0.9952 0.4232 0.1888; neighbours 2 O at 1.21–1.33 Å, 1 C at 1.49 Å
C ×1 at 0.6765 0.7508 0.7774; neighbours 3 H at 1.09 Å, 1 N at 1.46 Å
C ×1 at 0.7302 0.3384 0.8562; neighbours 3 H at 1.09 Å, 1 N at 1.45 Å
N ×1 at 0.7014 0.5237 0.7425; neighbours 3 C at 1.40–1.46 Å
N ×1 at 0.5558 0.9430 0.1164; neighbours 1 C at 1.16 Å
O ×1 at 0.1280 0.4936 0.0781; neighbours 1 C at 1.21 Å
O ×1 at 0.8283 0.2353 0.2275; neighbours 1 H at 0.98 Å, 1 C at 1.33 Å
Volume 134.9 Å³ per formula unit, formation energy -29 kcal/mol

---

C3H9N3O2
Space group P2_12_12_1 (No. 19), 68 atoms in the conventional cell
Cell: a = 6.728 Å, b = 6.948 Å, c = 11.777 Å
H ×4 at 0.6923 0.6273 0.8096; neighbours 1 N at 1.02 Å
H ×4 at 0.0111 0.9079 0.8215; neighbours 1 C at 1.09 Å
H ×4 at 0.3611 0.9542 0.4737; neighbours 1 N at 1.02 Å
H ×4 at 0.3687 0.4835 0.8890; neighbours 1 N at 1.01 Å
H ×4 at 0.8655 0.3399 0.8050; neighbours 1 C at 1.09 Å
H ×4 at 0.7558 0.6890 0.1731; neighbours 1 C at 1.09 Å
H ×4 at 0.4764 0.3885 0.4445; neighbours 1 C at 1.10 Å
H ×4 at 0.8262 0.7898 0.4899; neighbours 1 N at 1.02 Å
H ×4 at 0.6496 0.9319 0.7566; neighbours 1 N at 1.02 Å
C ×4 at 0.7504 0.2795 0.1513; neighbours 3 N at 1.33 Å
C ×4 at 0.9220 0.1484 0.4698; neighbours 1 H at 1.10 Å, 2 O at 1.25 Å
C ×4 at 0.8453 0.4028 0.7212; neighbours 3 H at 1.09 Å, 1 N at 1.45 Å
N ×4 at 0.8273 0.1066 0.1740; neighbours 2 H at 1.01 Å, 1 C at 1.34 Å
N ×4 at 0.3130 0.8203 0.4528; neighbours 2 H at 1.02 Å, 1 C at 1.33 Å
N ×4 at 0.7348 0.4054 0.2357; neighbours 1 H at 1.02 Å, 2 C at 1.33–1.45 Å
O ×4 at 0.3541 0.4858 0.5897; neighbours 1 C at 1.25 Å
O ×4 at 0.0653 0.8226 0.0591; neighbours 1 C at 1.26 Å
Volume 137.6 Å³ per formula unit, formation energy -172 kcal/mol

---

C2H6N4O
Space group P2_1/c (No. 14), 52 atoms in the conventional cell
Cell: a = 3.815 Å, b = 11.162 Å, c = 10.917 Å, β = 92.18 °
H ×4 at 0.8258 0.6198 0.1965; neighbours 1 N at 1.03 Å
H ×4 at 0.7713 0.4967 0.1053; neighbours 1 N at 1.03 Å
H ×4 at 0.7322 0.0696 0.0891; neighbours 1 N at 1.01 Å
H ×4 at 0.6077 0.3547 0.4550; neighbours 1 N at 1.01 Å
H ×4 at 0.4919 0.6130 0.0885; neighbours 1 N at 1.03 Å
H ×4 at 0.4934 0.5244 0.2134; neighbours 1 N at 1.03 Å
C ×4 at 0.9184 0.8375 0.2427; neighbours 2 N at 1.17–1.30 Å
C ×4 at 0.8206 0.2497 0.0911; neighbours 1 O at 1.26 Å, 2 N at 1.34–1.37 Å
N ×4 at 0.9456 0.2405 0.2101; neighbours 2 C at 1.30–1.37 Å
N ×4 at 0.7893 0.9204 0.1922; neighbours 1 C at 1.17 Å
N ×4 at 0.6937 0.1476 0.0433; neighbours 2 H at 1.01 Å, 1 C at 1.34 Å
N ×4 at 0.6478 0.5647 0.1503; neighbours 4 H at 1.03 Å
O ×4 at 0.8175 0.3458 0.0306; neighbours 1 C at 1.26 Å
Volume 116.1 Å³ per formula unit, formation energy -93 kcal/mol

---

C4H7N9O6
Space group P2_1/c (No. 14), 104 atoms in the conventional cell
Cell: a = 5.764 Å, b = 23.110 Å, c = 8.337 Å, β = 122.21 °
H ×4 at 0.5549 0.6152 0.4261; neighbours 1 N at 1.01 Å
H ×4 at 0.0063 0.0542 0.5159; neighbours 1 N at 1.02 Å
H ×4 at 0.8690 0.3801 0.2020; neighbours 1 N at 1.01 Å
H ×4 at 0.0817 0.1186 0.4420; neighbours 1 N at 1.01 Å
H ×4 at 0.7542 0.6165 0.2593; neighbours 1 N at 1.02 Å
H ×4 at 0.7557 0.3810 0.3584; neighbours 1 N at 1.01 Å
H ×4 at 0.4917 0.5510 0.5070; neighbours 1 N at 1.02 Å
C ×4 at 0.7676 0.4591 0.2549; neighbours 3 N at 1.32–1.35 Å
C ×4 at 0.6566 0.5419 0.3449; neighbours 3 N at 1.31–1.36 Å
C ×4 at 0.8417 0.5440 0.1516; neighbours 3 N at 1.32–1.36 Å
C ×4 at 0.5602 0.2639 0.3745; neighbours 3 N at 1.38–1.43 Å
N ×4 at 0.7514 0.5725 0.2512; neighbours 1 H at 1.02 Å, 2 C at 1.36 Å
N ×4 at 0.5407 0.2061 0.3283; neighbours 2 O at 1.23–1.25 Å, 1 C at 1.38 Å
N ×4 at 0.9211 0.5749 0.0568; neighbours 2 H at 1.01 Å, 1 C at 1.32 Å
N ×4 at 0.8488 0.4865 0.1497; neighbours 2 C at 1.33–1.35 Å
N ×4 at 0.5595 0.5714 0.4312; neighbours 2 H at 1.01 Å, 1 C at 1.31 Å
N ×4 at 0.7542 0.2151 0.0544; neighbours 2 O at 1.22–1.25 Å, 1 C at 1.40 Å
N ×4 at 0.6661 0.4846 0.3509; neighbours 2 C at 1.33–1.35 Å
N ×4 at 0.7869 0.4019 0.2649; neighbours 2 H at 1.01 Å, 1 C at 1.32 Å
N ×4 at 0.6286 0.8042 0.2654; neighbours 2 O at 1.23 Å, 1 C at 1.43 Å
O ×4 at 0.7948 0.1616 0.0708; neighbours 1 N at 1.25 Å
O ×4 at 0.7216 0.8424 0.2127; neighbours 1 N at 1.23 Å
O ×4 at 0.3152 0.2996 0.0712; neighbours 1 N at 1.23 Å
O ×4 at 0.8788 0.2482 0.1887; neighbours 1 N at 1.22 Å
O ×4 at 0.7149 0.1712 0.4387; neighbours 1 N at 1.23 Å
O ×4 at 0.6598 0.6904 0.3289; neighbours 1 N at 1.25 Å
Volume 234.9 Å³ per formula unit, formation energy -79 kcal/mol

---

C3H20N4O10
Space group Fmm2 (No. 42), 148 atoms in the conventional cell
Cell: a = 7.067 Å, b = 15.817 Å, c = 10.457 Å
H ×16 at 0.1683 0.3553 0.8944; neighbours 1 N at 1.03 Å
H ×8 at 0.0000 0.4504 0.1120; neighbours 1 O at 0.97 Å
H ×8 at 0.0000 0.1558 0.0551; neighbours 1 O at 1.01 Å
H ×16 at 0.3364 0.3313 0.7846; neighbours 1 N at 1.03 Å
H ×16 at 0.3415 0.4240 0.8620; neighbours 1 N at 1.03 Å
H ×16 at 0.3284 0.0957 0.7514; neighbours 1 N at 1.03 Å
C ×4 at 0.0000 0.5000 0.5705; neighbours 3 O at 1.28 Å
C ×8 at 0.0000 0.2758 0.0826; neighbours 3 O at 1.26–1.34 Å
N ×16 at 0.2541 0.3788 0.8231; neighbours 4 H at 1.03 Å
O ×4 at 0.0000 0.5000 0.4472; neighbours 1 C at 1.29 Å
O ×8 at 0.0000 0.2625 0.2011; neighbours 1 C at 1.26 Å
O ×4 at 0.5000 0.0000 0.1670; neighbours 2 H at 0.97 Å
O ×8 at 0.0000 0.3474 0.0290; neighbours 1 C at 1.26 Å
O ×8 at 0.0000 0.2094 0.0033; neighbours 1 H at 1.01 Å, 1 C at 1.34 Å
O ×8 at 0.0000 0.4299 0.6322; neighbours 1 C at 1.28 Å
Volume 292.2 Å³ per formula unit, formation energy -780 kcal/mol

---

C3H8N2O
Space group C2 (No. 5), 56 atoms in the conventional cell
Cell: a = 13.105 Å, b = 5.042 Å, c = 9.543 Å, β = 133.23 °
H ×4 at 0.9033 0.9353 0.6796; neighbours 1 N at 1.01 Å
H ×4 at 0.2251 0.6888 0.8206; neighbours 1 N at 1.01 Å
H ×4 at 0.8619 0.3448 0.4286; neighbours 1 C at 1.09 Å
H ×4 at 0.9343 0.5970 0.0741; neighbours 1 C at 1.09 Å
H ×4 at 0.0091 0.3084 0.6733; neighbours 1 C at 1.10 Å
H ×4 at 0.3372 0.0654 0.8290; neighbours 1 C at 1.10 Å
H ×4 at 0.2159 0.1657 0.4389; neighbours 1 N at 1.02 Å
H ×4 at 0.7773 0.9190 0.0617; neighbours 1 N at 1.02 Å
C ×2 at 0.5000 0.7888 0.0000; neighbours 1 O at 1.22 Å, 2 C at 1.51 Å
C ×2 at 0.0000 0.0345 0.5000; neighbours 1 O at 1.22 Å, 2 C at 1.51 Å
C ×4 at 0.9265 0.1962 0.5419; neighbours 2 H at 1.09 Å, 1 N at 1.45 Å, 1 C at 1.51 Å
C ×4 at 0.3853 0.9506 0.9594; neighbours 2 H at 1.09 Å, 1 N at 1.45 Å, 1 C at 1.51 Å
N ×4 at 0.8401 0.0370 0.5537; neighbours 2 H at 1.01 Å, 1 C at 1.45 Å
N ×4 at 0.2868 0.7909 0.9464; neighbours 2 H at 1.01 Å, 1 C at 1.45 Å
O ×2 at 0.5000 0.5478 0.0000; neighbours 1 C at 1.22 Å
O ×2 at 0.0000 0.7935 0.5000; neighbours 1 C at 1.22 Å
Volume 114.9 Å³ per formula unit, formation energy -79 kcal/mol